# Relaxed crystal structures (computed, from a machine-learned potential, ±1.2 kcal/mol per atom)

MoW3Te6Se2
Space group P3m1 (No. 156), 12 atoms in the conventional cell
Cell: a = 3.448 Å, c = 37.308 Å
Te ×1; neighbours 3 W at 2.71 Å
Te ×1; neighbours 3 W at 2.70 Å
Te ×1; neighbours 3 Mo at 2.70 Å
Te ×1; neighbours 3 Mo at 2.70 Å
Te ×1; neighbours 3 W at 2.71 Å
Te ×1; neighbours 3 W at 2.71 Å
Mo ×1; neighbours 6 Te at 2.70 Å, 6 Mo at 3.45 Å
W ×1; neighbours 6 Se at 2.56 Å
W ×1; neighbours 6 Te at 2.71 Å, 6 W at 3.45 Å
W ×1; neighbours 6 Te at 2.70 Å, 6 W at 3.45 Å
Se ×1; neighbours 3 W at 2.56 Å
Se ×1; neighbours 3 W at 2.56 Å
Volume 384.0 Å³ per formula unit, formation energy -74 kcal/mol
Same arrangement of atoms: MoW3Te6S2

---

Mn4O7F
Space group P2_1 (No. 4), 24 atoms in the conventional cell
Cell: a = 5.382 Å, b = 4.821 Å, c = 8.726 Å, β = 91.55 °
Mn ×2; neighbours 5 O at 1.87–2.00 Å, 1 F at 2.17 Å
Mn ×2; neighbours 5 O at 1.83–1.99 Å, 1 F at 1.96 Å
Mn ×2; neighbours 5 O at 1.82–1.91 Å, 1 F at 1.95 Å, 1 Mn at 2.79 Å
Mn ×2; neighbours 6 O at 1.85–1.95 Å, 1 Mn at 2.79 Å
O ×2; neighbours 3 Mn at 1.84–2.00 Å
O ×2; neighbours 3 Mn at 1.83–1.93 Å
O ×2; neighbours 3 Mn at 1.88–1.91 Å
O ×2; neighbours 3 Mn at 1.85–1.91 Å
O ×2; neighbours 3 Mn at 1.88–1.99 Å
O ×2; neighbours 3 Mn at 1.82–1.95 Å
O ×2; neighbours 3 Mn at 1.87–1.91 Å
F ×2; neighbours 3 Mn at 1.95–2.17 Å
Volume 113.2 Å³ per formula unit, formation energy -532 kcal/mol

---

MgLa2SnO6
Space group R-3 (No. 148), 30 atoms in the conventional cell
Cell: a = 5.683 Å, c = 13.583 Å
La ×6; neighbours 12 O at 2.38–3.30 Å
Mg ×3; neighbours 6 O at 2.05 Å
Sn ×3; neighbours 6 O at 2.04 Å
O ×18; neighbours 1 Sn at 2.04 Å, 1 Mg at 2.05 Å, 4 La at 2.38–3.30 Å
Volume 126.6 Å³ per formula unit, formation energy -728 kcal/mol
Same arrangement of atoms: CoNiLa2O6, ZnLa2SnO6, La2CrTiO6, LiLa2FeO6

---

LiMg6Cr
Space group Amm2 (No. 38), 16 atoms in the conventional cell
Cell: a = 4.989 Å, b = 6.330 Å, c = 10.722 Å
Li ×2; neighbours 10 Mg at 3.08–3.12 Å, 2 Cr at 3.17 Å
Mg ×4; neighbours 8 Mg at 3.09–3.18 Å, 2 Li at 3.10–3.12 Å, 2 Cr at 3.11 Å
Mg ×4; neighbours 8 Mg at 3.03–3.22 Å, 2 Cr at 3.05 Å, 2 Li at 3.08 Å
Mg ×2; neighbours 2 Li at 3.08 Å, 10 Mg at 3.08–3.17 Å
Mg ×2; neighbours 10 Mg at 3.03–3.20 Å, 2 Cr at 3.06 Å
Cr ×2; neighbours 10 Mg at 3.05–3.12 Å, 2 Li at 3.17 Å
Volume 169.3 Å³ per formula unit, formation energy 23 kcal/mol

---

LiSbS2
Space group C2/c (No. 15), 16 atoms in the conventional cell
Cell: a = 7.924 Å, b = 7.808 Å, c = 6.627 Å, β = 126.07 °
Li ×4; neighbours 6 S at 2.64–2.81 Å
Sb ×4; neighbours 4 S at 2.45–2.74 Å
S ×8; neighbours 2 Sb at 2.45–2.74 Å, 3 Li at 2.64–2.81 Å
Volume 82.9 Å³ per formula unit, formation energy -72 kcal/mol

---

LiV2PO7
Space group P2_1 (No. 4), 22 atoms in the conventional cell
Cell: a = 4.914 Å, b = 9.632 Å, c = 4.932 Å, β = 99.98 °
Li ×2; neighbours 5 O at 1.89–2.12 Å
V ×2; neighbours 6 O at 1.66–2.26 Å
V ×2; neighbours 6 O at 1.68–2.22 Å
P ×2; neighbours 4 O at 1.50–1.57 Å
O ×2; neighbours 2 V at 1.66–2.05 Å, 1 Li at 2.12 Å
O ×2; neighbours 1 P at 1.57 Å, 2 V at 2.09–2.16 Å
O ×2; neighbours 1 P at 1.56 Å, 2 V at 1.98–2.22 Å
O ×2; neighbours 2 V at 1.68–2.09 Å, 1 Li at 2.11 Å
O ×2; neighbours 1 P at 1.52 Å, 1 V at 1.96 Å, 1 Li at 2.01 Å
O ×2; neighbours 2 V at 1.82–1.84 Å, 1 Li at 1.93 Å
O ×2; neighbours 1 P at 1.50 Å, 1 Li at 1.89 Å, 1 V at 2.26 Å
Volume 114.9 Å³ per formula unit, formation energy -631 kcal/mol

# Average K voltages between lowest structures, 0 K (±0.13 V)

composition without K: W3TeO12, BiS2, CoS2, Cr5S8
step: W3TeO12 to K2W3TeO12, BiS2 to KBiS2, CoS2 to K2CoS2, Cr5S8 to KCr5S8
K per unit of it: 0 to 2, 0 to 1, 0 to 2, 0 to 1
voltage against K metal (V): 4.02, 2.53, 1.86, 3.37

# Crystal structures of W3Te4Se2 (±1.4 kcal/mol)

1) P-6m2, 303.0 Å³ per formula unit, relative energy 0.4 kcal/mol; a = 3.430 Å, c = 29.726 Å
   Te: 3 W at 2.70 Å
   W: 0 to 6 Te at 2.70 Å, 0 to 6 W at 3.43 Å, 0 to 6 Se at 2.56 Å
   Se: 3 W at 2.56 Å
2) P3m1, 309.0 Å³ per formula unit, relative energy 0.0 kcal/mol; a = 3.430 Å, c = 30.319 Å
   Te: 3 W at 2.70 Å
   W: 0 to 6 Se at 2.56 Å, 0 to 6 Te at 2.70 Å, 0 to 6 W at 3.43 Å
   Se: 3 W at 2.56 Å

# Crystal structures of Mo3WTe4Se4 (±1.9 kcal/mol)

A) P3m1, 360.5 Å³ per formula unit, relative energy 5.7 kcal/mol
   Te: 0 to 3 Mo at 2.69 Å, 0 to 3 W at 2.70 Å
   Mo: 0 to 6 Se at 2.55 Å, 0 to 6 Te at 2.69 Å, 0 to 6 Mo at 3.39 Å
   W: 6 Te at 2.70 Å, 6 W at 3.39 Å
   Se: 3 Mo at 2.55 Å

B) P3m1, 367.6 Å³ per formula unit, relative energy 0.0 kcal/mol
   Te: 3 Mo at 2.69 Å
   Mo: 0 to 6 Se at 2.54 Å, 0 to 6 Te at 2.69 Å, 0 to 6 Mo at 3.39 Å
   W: 6 Se at 2.55 Å
   Se: 0 to 3 W at 2.55 Å, 0 to 3 Mo at 2.54 Å

C) P3m1, 367.4 Å³ per formula unit, relative energy 5.3 kcal/mol
   Te: 0 to 3 Mo at 2.69 Å, 0 to 3 W at 2.70 Å
   Mo: 0 to 6 Se at 2.55 Å, 0 to 6 Te at 2.69 Å, 0 to 6 Mo at 3.39 Å
   W: 6 Te at 2.70 Å, 6 W at 3.39 Å
   Se: 3 Mo at 2.55 Å

# Crystal structures of MoW3Te6S2 (±8 kJ/mol)

a) P3m1, 374.2 Å³ per formula unit, energy above the lowest 0.6 kJ/mol; a = 3.410 Å, c = 37.161 Å
   Te: 0 to 3 Mo at 2.70 Å, 0 to 3 W at 2.70 Å
   Mo: 6 Te at 2.70 Å, 6 Mo at 3.41 Å
   W: 0 to 6 S at 2.47 Å, 0 to 6 Te at 2.70 Å, 0 to 6 W at 3.41 Å
   S: 3 W at 2.47 Å
b) P3m1, 373.9 Å³ per formula unit, energy above the lowest 0.0 kJ/mol; a = 3.409 Å, c = 37.153 Å
   Te: 0 to 3 W at 2.70 Å, 0 to 3 Mo at 2.70 Å
   Mo: 6 Te at 2.70 Å, 6 Mo at 3.41 Å
   W: 0 to 6 S at 2.47 Å, 0 to 6 Te at 2.70 Å, 0 to 6 W at 3.41 Å
   S: 3 W at 2.47 Å
c) P3m1, 363.5 Å³ per formula unit, energy above the lowest 1.8 kJ/mol; a = 3.412 Å, c = 36.052 Å
   Te: 0 to 3 W at 2.70 Å, 0 to 3 Mo at 2.69 Å
   Mo: 6 Te at 2.69 Å, 6 Mo at 3.41 Å
   W: 0 to 6 S at 2.47 Å, 0 to 6 Te at 2.70 Å, 0 to 6 W at 3.41 Å
   S: 3 W at 2.47 Å
d) P3m1, 363.1 Å³ per formula unit, energy above the lowest 37.8 kJ/mol; a = 3.419 Å, c = 35.878 Å
   Te: 3 W at 2.70 Å
   Mo: 6 S at 2.47 Å
   W: 6 Te at 2.70 Å, 6 W at 3.42 Å
   S: 3 Mo at 2.47 Å

# Mixtures of solids and their lowest-energy products at 0 K

WTe2 + GeTe: no products of lower energy found
6 UO3 + 6 Sm2O3 ⟶ O2 + 2 Sm6U3O17   -95 ± 18 kcal/mol
6 EuF2 + WF6 ⟶ W + 6 EuF3   -149 ± 11 kcal/mol
CeCl3 + W: no products of lower energy found
HgO + MoO3 ⟶ HgMoO4   -11 ± 2 kcal/mol
EuF2 + MnF4 ⟶ EuF3 + MnF3   -81 ± 1.3 kcal/mol
3 PbSe2 + 4 Tm ⟶ 3 Pb + 2 Tm2Se3   -425 ± 11 kcal/mol
AcCl3 + ZnCl2: no products of lower energy found